# Relaxed crystal structures (calculated, ±0.7 kcal/mol per atom)

MgCu4O2F4
Space group P1 (No. 1), 11 atoms in the conventional cell
Cell: a = 5.204 Å, b = 6.282 Å, c = 6.300 Å, α = 99.94 °, β = 113.64 °, γ = 113.26 °
Mg ×1 at 0.2492 0.4717 0.5297; neighbours 4 F at 1.84–1.88 Å
Cu ×1 at 0.0040 0.9965 0.0044; neighbours 2 O at 1.86 Å
Cu ×1 at 0.9928 0.4939 0.0046; neighbours 2 F at 1.91 Å, 2 O at 1.92 Å
Cu ×1 at 0.5078 0.9951 0.5041; neighbours 2 F at 1.91 Å, 2 O at 1.92 Å
Cu ×1 at 0.4984 0.9934 0.0019; neighbours 2 O at 1.86 Å
O ×1 at 0.2521 0.8565 0.1413; neighbours 4 Cu at 1.86–1.93 Å
O ×1 at 0.7498 0.1318 0.8662; neighbours 4 Cu at 1.86–1.92 Å
F ×1 at 0.3356 0.4837 0.2686; neighbours 1 Mg at 1.88 Å, 1 Cu at 1.92 Å
F ×1 at 0.8878 0.2363 0.5185; neighbours 1 Mg at 1.84 Å, 1 Cu at 1.91 Å
F ×1 at 0.1625 0.7333 0.5114; neighbours 1 Mg at 1.88 Å, 1 Cu at 1.92 Å
F ×1 at 0.6101 0.4828 0.7683; neighbours 1 Mg at 1.84 Å, 1 Cu at 1.91 Å
Volume 159.4 Å³ per formula unit, formation energy -431 kcal/mol

Bi2Te7Cl8
Space group P-1 (No. 2), 34 atoms in the conventional cell
Cell: a = 5.430 Å, b = 13.110 Å, c = 14.729 Å, α = 102.13 °, β = 95.02 °, γ = 96.65 °
Bi ×2 at 0.7968 0.2581 0.2736; neighbours 7 Cl at 2.50–3.25 Å
Bi ×2 at 0.9090 0.5909 0.3870; neighbours 7 Cl at 2.52–3.24 Å
Te ×2 at 0.8192 0.9835 0.5663; neighbours 3 Te at 2.74–2.95 Å
Te ×2 at 0.4657 0.8105 0.1712; neighbours 3 Te at 2.76–3.04 Å
Te ×2 at 0.1649 0.9618 0.1502; neighbours 2 Te at 2.75 Å
Te ×2 at 0.7674 0.8403 0.0334; neighbours 3 Te at 2.75–3.12 Å
Te ×2 at 0.0574 0.6506 0.0470; neighbours 4 Te at 2.87–3.12 Å
Te ×2 at 0.3578 0.4901 0.0727; neighbours 3 Te at 2.79–2.93 Å
Te ×2 at 0.5554 0.1490 0.5622; neighbours 2 Te at 2.74–2.80 Å
Cl ×2 at 0.7951 0.1496 0.1080; neighbours 1 Bi at 2.55 Å
Cl ×2 at 0.3537 0.2773 0.2266; neighbours 2 Bi at 2.50–3.15 Å
Cl ×2 at 0.9048 0.4508 0.2158; neighbours 2 Bi at 2.79–2.85 Å
Cl ×2 at 0.8391 0.7339 0.5366; neighbours 2 Bi at 2.66–3.25 Å
Cl ×2 at 0.7134 0.4231 0.4436; neighbours 3 Bi at 2.65–3.14 Å
Cl ×2 at 0.4675 0.6008 0.3245; neighbours 2 Bi at 2.52–3.24 Å
Cl ×2 at 0.0020 0.7630 0.3074; neighbours 1 Bi at 2.77 Å
Cl ×2 at 0.3546 0.9225 0.6884; neighbours 1 Bi at 2.60 Å
Volume 505.7 Å³ per formula unit, formation energy -228 kcal/mol